Relaxed crystal structures (calculated, ±0.05 eV/atom)

FeH2O2
Space group P-3m1 (No. 164), 5 atoms in the conventional cell
Cell: a = 3.250 Å, c = 4.518 Å
Fe ×1 at 0.0000 0.0000 0.5000; neighbours 6 O at 2.13 Å
H ×2 at 0.3333 0.6667 0.0633; neighbours 1 O at 0.96 Å
O ×2 at 0.3333 0.6667 0.2760; neighbours 1 H at 0.96 Å, 3 Fe at 2.13 Å
Volume 41.3 Å³ per formula unit, formation energy -1.251 eV/atom
Same arrangement of atoms: NiH2O2

Fe8H10O17
Space group P1 (No. 1), 70 atoms in the conventional cell
Cell: a = 6.004 Å, b = 10.001 Å, c = 10.556 Å, α = 94.53 °, β = 90.70 °, γ = 90.90 °
Fe: neighbours 5 to 6 O at 1.85–2.24 Å
H: neighbours 1 O at 0.96–1.01 Å
O: neighbours 0 to 2 H at 0.96–1.01 Å, 0 to 4 Fe at 1.85–2.24 Å
Volume 315.9 Å³ per formula unit, formation energy -1.391 eV/atom

FeHO2
Space group I4/m (No. 87), 32 atoms in the conventional cell
Cell: a = 10.527 Å, c = 3.020 Å
Fe ×8 at 0.1527 0.6826 0.5000; neighbours 6 O at 1.93–2.14 Å
H ×8 at 0.9511 0.7713 0.5000; neighbours 1 O at 0.98 Å
O ×8 at 0.8424 0.2026 0.0000; neighbours 3 Fe at 1.93–2.01 Å
O ×8 at 0.9587 0.6789 0.5000; neighbours 1 H at 0.98 Å, 3 Fe at 2.04–2.14 Å
Volume 41.8 Å³ per formula unit, formation energy -1.346 eV/atom

FeHO2
Space group P1 (No. 1), 64 atoms in the conventional cell
Cell: a = 6.052 Å, b = 10.337 Å, c = 10.388 Å, α = 88.58 °, β = 89.98 °, γ = 89.93 °
Fe: neighbours 5 to 6 O at 1.84–2.20 Å
H: neighbours 1 O at 0.96–0.98 Å
O: neighbours 0 to 2 H at 0.96–0.98 Å, 0 to 3 Fe at 1.84–2.20 Å
Volume 40.6 Å³ per formula unit, formation energy -1.426 eV/atom

FeHO2
Space group P1 (No. 1), 64 atoms in the conventional cell
Cell: a = 6.024 Å, b = 9.037 Å, c = 11.146 Å, α = 84.37 °, β = 89.97 °, γ = 89.67 °
Fe: neighbours 5 to 6 O at 1.86–2.40 Å
H: neighbours 1 O at 0.97–1.01 Å
O: neighbours 2 to 3 Fe at 1.86–2.40 Å, 0 to 1 H at 0.97–1.01 Å
Volume 37.7 Å³ per formula unit, formation energy -1.430 eV/atom

FeHO2
Space group Pmn2_1 (No. 31), 8 atoms in the conventional cell
Cell: a = 2.992 Å, b = 4.434 Å, c = 4.919 Å
Fe ×2 at 0.5000 0.7195 0.0105; neighbours 6 O at 1.93–2.12 Å
H ×2 at 0.5000 0.8227 0.4887; neighbours 1 O at 0.99 Å
O ×2 at 0.5000 0.9972 0.3626; neighbours 1 H at 0.99 Å, 3 Fe at 2.08–2.12 Å
O ×2 at 0.5000 0.5035 0.6700; neighbours 3 Fe at 1.93–1.96 Å
Volume 32.6 Å³ per formula unit, formation energy -1.501 eV/atom

FeHO2
Space group Pmc2_1 (No. 26), 16 atoms in the conventional cell
Cell: a = 3.007 Å, b = 4.566 Å, c = 9.924 Å
Fe ×2 at 0.0000 0.3100 0.6211; neighbours 6 O at 1.95–2.08 Å
Fe ×2 at 0.5000 0.2433 0.3511; neighbours 6 O at 1.91–2.10 Å
H ×2 at 0.0000 0.7880 0.3610; neighbours 1 O at 1.00 Å
H ×2 at 0.5000 0.8437 0.5729; neighbours 1 O at 0.98 Å
O ×2 at 0.0000 0.9490 0.2931; neighbours 1 H at 1.00 Å, 3 Fe at 2.08–2.10 Å
O ×2 at 0.5000 0.5456 0.6848; neighbours 3 Fe at 1.91–1.95 Å
O ×2 at 0.0000 0.4550 0.4339; neighbours 3 Fe at 1.97 Å
O ×2 at 0.5000 0.0485 0.5431; neighbours 1 H at 0.98 Å, 3 Fe at 2.07–2.10 Å
Volume 34.1 Å³ per formula unit, formation energy -1.487 eV/atom

FeHO2
Space group Pm (No. 6), 64 atoms in the conventional cell
Cell: a = 9.487 Å, b = 6.025 Å, c = 11.002 Å, β = 92.80 °
Fe ×2 at 0.3192 0.7609 0.8883; neighbours 6 O at 1.88–2.16 Å
Fe ×2 at 0.1647 0.7510 0.3832; neighbours 6 O at 1.89–2.14 Å
Fe ×1 at 0.8366 0.5000 0.3783; neighbours 6 O at 1.94–2.13 Å
Fe ×1 at 0.6824 0.5000 0.8806; neighbours 6 O at 1.92–2.11 Å
Fe ×2 at 0.6716 0.7394 0.1570; neighbours 6 O at 1.94–2.20 Å
Fe ×2 at 0.8427 0.7489 0.6564; neighbours 6 O at 1.90–2.17 Å
Fe ×1 at 0.1623 0.5000 0.6510; neighbours 6 O at 1.89–2.25 Å
Fe ×1 at 0.3312 0.5000 0.1648; neighbours 6 O at 1.93–2.10 Å
Fe ×1 at 0.8434 0.0000 0.3870; neighbours 6 O at 1.90–2.13 Å
Fe ×1 at 0.6892 0.0000 0.8807; neighbours 6 O at 1.91–2.11 Å
Fe ×1 at 0.1688 0.0000 0.6588; neighbours 6 O at 1.92–2.16 Å
Fe ×1 at 0.3398 0.0000 0.1661; neighbours 6 O at 1.92–2.10 Å
H ×2 at 0.3796 0.7244 0.6230; neighbours 1 O at 0.96 Å
H ×2 at 0.4544 0.7420 0.3337; neighbours 1 O at 0.96 Å
H ×1 at 0.9561 0.5000 0.8315; neighbours 1 O at 0.96 Å
H ×2 at 0.6321 0.7691 0.4300; neighbours 1 O at 0.96 Å
H ×2 at 0.5554 0.7586 0.7135; neighbours 1 O at 0.96 Å
H ×1 at 0.1250 0.5000 0.9239; neighbours 1 O at 0.96 Å
H ×1 at 0.4857 0.5000 0.9930; neighbours 1 O at 1.00 Å
H ×1 at 0.0493 0.5000 0.2057; neighbours 1 O at 0.97 Å
H ×1 at 0.8787 0.0000 0.1305; neighbours 1 O at 0.96 Å
H ×1 at 0.9644 0.0000 0.8348; neighbours 1 O at 0.97 Å
H ×1 at 0.4965 0.0000 0.9981; neighbours 1 O at 1.01 Å
H ×1 at 0.0618 0.0000 0.2026; neighbours 1 O at 0.96 Å
O ×2 at 0.3228 0.7408 0.6925; neighbours 1 H at 0.96 Å, 3 Fe at 2.14–2.16 Å
O ×2 at 0.0427 0.7499 0.6547; neighbours 3 Fe at 1.89–1.92 Å
O ×2 at 0.3601 0.7481 0.2974; neighbours 1 H at 0.96 Å, 3 Fe at 2.10–2.12 Å
O ×2 at 0.2929 0.7510 0.0569; neighbours 3 Fe at 1.88–1.96 Å
O ×1 at 0.8041 0.5000 0.2009; neighbours 3 Fe at 1.96 Å
O ×1 at 0.5316 0.5000 0.1416; neighbours 3 Fe at 1.93–1.96 Å
O ×1 at 0.8629 0.5000 0.7936; neighbours 1 H at 0.96 Å, 3 Fe at 2.00–2.13 Å
O ×1 at 0.7960 0.5000 0.5539; neighbours 3 Fe at 1.92–1.99 Å
O ×2 at 0.6830 0.7577 0.3568; neighbours 1 H at 0.96 Å, 3 Fe at 2.12–2.20 Å
O ×2 at 0.9654 0.7502 0.3867; neighbours 3 Fe at 1.89–1.94 Å
O ×2 at 0.6501 0.7519 0.7485; neighbours 1 H at 0.96 Å, 3 Fe at 2.11–2.13 Å
O ×2 at 0.7154 0.7494 0.9862; neighbours 3 Fe at 1.91–1.94 Å
O ×1 at 0.1847 0.5000 0.8555; neighbours 1 H at 0.96 Å, 3 Fe at 2.05–2.25 Å
O ×1 at 0.4673 0.5000 0.9029; neighbours 1 H at 1.00 Å, 3 Fe at 2.07–2.11 Å
O ×1 at 0.1425 0.5000 0.2459; neighbours 1 H at 0.97 Å, 3 Fe at 2.04–2.14 Å
O ×1 at 0.2137 0.5000 0.4863; neighbours 3 Fe at 1.90–1.93 Å
O ×1 at 0.8123 0.0000 0.1937; neighbours 1 H at 0.96 Å, 3 Fe at 2.09–2.13 Å
O ×1 at 0.5392 0.0000 0.1441; neighbours 3 Fe at 1.92–2.01 Å
O ×1 at 0.8701 0.0000 0.7964; neighbours 1 H at 0.97 Å, 3 Fe at 1.99–2.17 Å
O ×1 at 0.7949 0.0000 0.5559; neighbours 3 Fe at 1.92–1.94 Å
O ×1 at 0.1954 0.0000 0.8424; neighbours 3 Fe at 1.91–2.02 Å
O ×1 at 0.4744 0.0000 0.9077; neighbours 1 H at 1.01 Å, 3 Fe at 2.06 Å
O ×1 at 0.1504 0.0000 0.2481; neighbours 1 H at 0.96 Å, 3 Fe at 2.05–2.11 Å
O ×1 at 0.2121 0.0000 0.4884; neighbours 3 Fe at 1.93 Å
Volume 39.3 Å³ per formula unit, formation energy -1.431 eV/atom